# Relaxed crystal structures (computed, ±0.03 eV/atom)

### Li3Fe3WO8
Space group C2/m (No. 12), 30 atoms in the conventional cell
Cell: a = 10.331 Å, b = 5.980 Å, c = 5.946 Å, β = 124.30 °
Li ×2 at 0.0000 0.0000 0.5000; neighbours 6 O at 2.14–2.29 Å
Li ×4 at 0.2500 0.2500 0.0000; neighbours 6 O at 2.09–2.20 Å
Fe ×2 at 0.5000 0.0000 0.0000; neighbours 6 O at 1.99–2.09 Å
Fe ×4 at 0.2500 0.7500 0.5000; neighbours 6 O at 2.03–2.17 Å
W ×2 at 0.0000 0.0000 0.0000; neighbours 6 O at 1.91–1.93 Å
O ×4 at 0.2676 0.0000 0.7461; neighbours 3 Fe at 1.99–2.03 Å, 3 Li at 2.20–2.29 Å
O ×4 at 0.7759 0.0000 0.7831; neighbours 1 W at 1.91 Å, 2 Li at 2.09 Å, 2 Fe at 2.15 Å
O ×8 at 0.4967 0.7317 0.2230; neighbours 1 W at 1.93 Å, 2 Fe at 2.09–2.17 Å, 2 Li at 2.11–2.14 Å
Volume 151.7 Å³ per formula unit, formation energy -1.932 eV/atom

---

### Zn2MoWO6
Space group P2_1/c (No. 14), 20 atoms in the conventional cell
Cell: a = 5.247 Å, b = 5.264 Å, c = 9.240 Å, β = 123.75 °
Zn ×4 at 0.7668 0.5242 0.7510; neighbours 4 O at 1.98–2.05 Å
Mo ×2 at 0.0000 0.5000 0.5000; neighbours 6 O at 2.07–2.13 Å
W ×2 at 0.5000 0.5000 0.0000; neighbours 6 O at 1.93–2.04 Å
O ×4 at 0.5890 0.8217 0.9277; neighbours 1 W at 1.97 Å, 1 Zn at 1.98 Å, 1 Mo at 2.09 Å
O ×4 at 0.2405 0.6627 0.0594; neighbours 1 W at 1.93 Å, 1 Zn at 2.03 Å, 1 Mo at 2.07 Å
O ×4 at 0.8608 0.9000 0.7429; neighbours 2 Zn at 2.03–2.05 Å, 1 W at 2.04 Å, 1 Mo at 2.13 Å
Volume 106.1 Å³ per formula unit, formation energy -1.786 eV/atom